Average voltages against Li, lowest structures at 0 K (computed, from a machine-learned potential)

- ZnNb4O12: step Li2ZnNb4O12 to Li3ZnNb4O12, Li per unit of it 2 to 3, voltage against Li metal 1.78 V, ± 0.18 V
- ZnNb14O42: step Li12ZnNb14O42 to Li13ZnNb14O42, Li per unit of it 12 to 13, voltage against Li metal 1.87 V, ± 0.5 V
- Zn2Ti3O8: step Zn2Ti3O8 to LiZn2Ti3O8, Li per unit of it 0 to 1, voltage against Li metal 1.94 V, ± 0.15 V
- Zn2V3O8: step Zn2V3O8 to LiZn2V3O8, Li per unit of it 0 to 1, voltage against Li metal 3.11 V, ± 0.15 V

Lowest-energy products of mixtures of solids, 0 K

ZnO + Pb: no products of lower energy found

2 Co2S3 + 3 Th → 4 Co + 3 ThS2
Formation energies (eV): Co2S3 -2.587; Th 0.000; Co 0.000; ThS2 -6.916.
ΔE = 4×(0.000) + 3×(-6.916) − 2×(-2.587) − 3×(0.000) ≈ -15.57 ± 1.1 eV

3 SiS2 + 4 Dy → 3 Si + 2 Dy2S3
Formation energies (eV): SiS2 -2.359; Dy 0.000; Si 0.000; Dy2S3 -11.985.
ΔE = 3×(0.000) + 2×(-11.985) − 3×(-2.359) − 4×(0.000) ≈ -16.89 ± 0.4 eV

3 GeBr4 + 4 Ho → 3 Ge + 4 HoBr3
Formation energies (eV): GeBr4 -3.58; Ho 0.00; Ge 0.00; HoBr3 -8.15.
ΔE = 3×(0.00) + 4×(-8.15) − 3×(-3.58) − 4×(0.00) = -21.86 ± 0.4 eV

Ce2O3 + W: no products of lower energy found

3 IrSe2 + 4 Pu → 3 Ir + 2 Pu2Se3
Formation energies (eV): IrSe2 -1.16; Pu 0.00; Ir 0.00; Pu2Se3 -9.86.
ΔE = 3×(0.00) + 2×(-9.86) − 3×(-1.16) − 4×(0.00) = -16.24 ± 0.5 eV

Solid-state reactions, energies at 0 K

3 ZnO + 2 ScCl3 -> 3 ZnCl2 + Sc2O3   -224 ± 20 kJ/mol
ScBr3 + LaF3 -> ScF3 + LaBr3   -102 ± 6 kJ/mol
Sc2Te3 + Nd2O3 -> Sc2O3 + Nd2Te3   -257 ± 30 kJ/mol

ZnX4O8 (R-3m), X = Ti, Mn, Fe, Co and Ni (±3 kJ/mol per atom)

| compound | a (Å) | c (Å) | X–O distance (Å) | energy of formation (kJ/mol) |
| --- | --- | --- | --- | --- |
| ZnTi4O8 | 5.917 | 14.744 | 1.96 | -3564 |
| ZnMn4O8 | 5.826 | 14.796 | 1.91 | -2295 |
| ZnFe4O8 | 5.702 | 14.747 | 1.90 | -1736 |
| ZnCo4O8 | 5.571 | 14.515 | 1.86 | -1478 |
| ZnNi4O8 | 5.656 | 14.725 | 1.87 | -1308 |

Solid-state reactions, energies at 0 K

2 ZnO + ZrS2 = 2 ZnS + ZrO2   −295 ± 15 kJ/mol
Ag2O + MgF2 = 2 AgF + MgO   150 ± 10 kJ/mol
Mg3N2 + 2 GdBr3 = 3 MgBr2 + 2 GdN   −152 ± 40 kJ/mol
2 Lu2O3 + Hf3N4 = 4 LuN + 3 HfO2   113 ± 60 kJ/mol

3 ZnO + 2 YBr3 ⟶ 3 ZnBr2 + Y2O3
Formation energies (kJ/mol): ZnO -352; YBr3 -834; ZnBr2 -320; Y2O3 -1924.
ΔE = 3×(-320) + 1×(-1924) − 3×(-352) − 2×(-834) = -160 ± 20 kJ/mol

3 K2S + Lu2Te3 ⟶ 3 K2Te + Lu2S3
Formation energies (kJ/mol): K2S -362.9; Lu2Te3 -761.1; K2Te -343.2; Lu2S3 -1127.9.
ΔE = 3×(-343.2) + 1×(-1127.9) − 3×(-362.9) − 1×(-761.1) ≈ -308 ± 40 kJ/mol

2 NaBr + CaI2 ⟶ 2 NaI + CaBr2
Formation energies (kJ/mol): NaBr -355.1; CaI2 -537.3; NaI -289.9; CaBr2 -671.8.
ΔE = 2×(-289.9) + 1×(-671.8) − 2×(-355.1) − 1×(-537.3) ≈ -4 ± 5 kJ/mol

6 KF + Sc2Te3 ⟶ 3 K2Te + 2 ScF3
Formation energies (kJ/mol): KF -568.1; Sc2Te3 -690.5; K2Te -343.2; ScF3 -1652.7.
ΔE = 3×(-343.2) + 2×(-1652.7) − 6×(-568.1) − 1×(-690.5) ≈ -236 ± 50 kJ/mol

2 La2O3 + 3 HfCl4 ⟶ 4 LaCl3 + 3 HfO2
Formation energies (kJ/mol): La2O3 -1791.9; HfCl4 -1003.1; LaCl3 -1075.6; HfO2 -1122.2.
ΔE = 4×(-1075.6) + 3×(-1122.2) − 2×(-1791.9) − 3×(-1003.1) ≈ -1076 ± 40 kJ/mol

2 YN + Lu2Se3 ⟶ Y2Se3 + 2 LuN
Formation energies (kJ/mol): YN -372; Lu2Se3 -1023; Y2Se3 -1060; LuN -387.
ΔE = 1×(-1060) + 2×(-387) − 2×(-372) − 1×(-1023) = -67 ± 30 kJ/mol

2 ScCl3 + Lu2O3 ⟶ Sc2O3 + 2 LuCl3
Formation energies (kJ/mol): ScCl3 -951; Lu2O3 -1917; Sc2O3 -1923; LuCl3 -953.
ΔE = 1×(-1923) + 2×(-953) − 2×(-951) − 1×(-1917) = -10 ± 20 kJ/mol

3 Cs2Se + 2 GaF3 ⟶ 6 CsF + Ga2Se3
Formation energies (kJ/mol): Cs2Se -373.9; GaF3 -1135.1; CsF -555.3; Ga2Se3 -358.1.
ΔE = 6×(-555.3) + 1×(-358.1) − 3×(-373.9) − 2×(-1135.1) ≈ -298 ± 50 kJ/mol

Li2S + Rb2O ⟶ Li2O + Rb2S
Formation energies (kJ/mol): Li2S -447; Rb2O -324; Li2O -601; Rb2S -351.
ΔE = 1×(-601) + 1×(-351) − 1×(-447) − 1×(-324) = -181 ± 13 kJ/mol

ScN + NdBr3 ⟶ ScBr3 + NdN
Formation energies (kJ/mol): ScN -412; NdBr3 -842; ScBr3 -711; NdN -305.
ΔE = 1×(-711) + 1×(-305) − 1×(-412) − 1×(-842) = 238 ± 20 kJ/mol

Lowest-energy products of mixtures of solids, 0 K

ZnO + Cu: no products of lower energy found

K2S + Nd2S3 -> 2 KNdS2
Formation energies (kcal/mol): K2S -86.7; Nd2S3 -279.2; KNdS2 -197.5.
ΔE = 2×(-197.5) − 1×(-86.7) − 1×(-279.2) ≈ -29 ± 4 kcal/mol

HfBr4 + ThBr4: no products of lower energy found

MoO2 + 4 Li -> Mo + 2 Li2O
Formation energies (kcal/mol): MoO2 -141; Li 0; Mo 0; Li2O -144.
ΔE = 1×(0) + 2×(-144) − 1×(-141) − 4×(0) = -147 ± 3 kcal/mol

MgCl2 + UCl6: no products of lower energy found

YI3 + CaI2: no products of lower energy found

ZnLO3 (Pnma), L = Ti, V, Cr, Mn and Co

ZnTiO3: a 5.191 Å; b 7.461 Å; c 5.074 Å; formation energy from the elements -1275 kJ/mol. ZnVO3: a 5.057 Å; b 7.474 Å; c 5.064 Å; formation energy from the elements -1044 kJ/mol. ZnCrO3: a 5.016 Å; b 7.425 Å; c 5.017 Å; formation energy from the elements -897 kJ/mol. ZnMnO3: a 5.081 Å; b 7.244 Å; c 4.975 Å; formation energy from the elements -859 kJ/mol. ZnCoO3: a 4.983 Å; b 7.254 Å; c 4.931 Å; formation energy from the elements -579 kJ/mol.